## Polymorphs of FeV2Se4 (computed, machine-learned potential, ±5 kJ/mol)

a) Cm, 127.9 Å³ per formula unit, relative energy 16.6 kJ/mol
   V: 6 Se at 2.51–2.58 Å
   V: 6 Se at 2.44–2.69 Å
   Fe: 6 Se at 2.42–2.81 Å
   Se: 1 Fe at 2.42 Å, 3 V at 2.47–2.55 Å
   Se: 2 V at 2.44–2.51 Å, 2 Fe at 2.45 Å
   Se: 4 V at 2.58–2.61 Å, 1 Fe at 2.81 Å
   Se: 3 V at 2.55–2.69 Å, 2 Fe at 2.66 Å

b) C2/m, 123.9 Å³ per formula unit, relative energy 0.0 kJ/mol
   V: 6 Se at 2.44–2.66 Å
   Fe: 6 Se at 2.49–2.57 Å
   Se: 3 V at 2.44 Å, 1 Fe at 2.49 Å
   Se: 2 Fe at 2.57 Å, 3 V at 2.59–2.66 Å

---

## Polymorphs of FeV3O8 (±8 kJ/mol)

a) Cm, 137.6 Å³ per formula unit, energy above the lowest 0.0 kJ/mol
   V: 6 O at 1.63–2.34 Å
   Fe: 6 O at 1.92–2.13 Å
   O: 1 to 3 V at 1.63–2.34 Å, 0 to 2 Fe at 1.92–2.13 Å
b) P1, 235.3 Å³ per formula unit, energy above the lowest 160.5 kJ/mol
   V: 4 O at 1.70–1.84 Å
   Fe: 4 O at 1.85 Å
   O: 1 to 2 V at 1.70–1.84 Å, 0 to 1 Fe at 1.85 Å
c) P-1, 137.2 Å³ per formula unit, energy above the lowest 2.6 kJ/mol
   V: 6 O at 1.65–2.30 Å
   Fe: 6 O at 1.92–2.10 Å
   O: 1 to 3 V at 1.65–2.30 Å, 0 to 2 Fe at 1.92–2.10 Å

---

## Polymorphs of FeVO4 (±4 kJ/mol)

A) Imma, 62.2 Å³ per formula unit, relative energy 15.3 kJ/mol; a = 5.981 Å, b = 6.111 Å, c = 6.809 Å
   V: 6 O at 1.68–2.35 Å
   Fe: 6 O at 1.97–2.07 Å
   O: 1 to 2 V at 1.68–2.35 Å, 1 to 2 Fe at 1.97–2.07 Å

B) P-1, 77.0 Å³ per formula unit, relative energy 3.1 kJ/mol; a = 6.687 Å, b = 8.031 Å, c = 9.319 Å, α = 96.6 °, β = 106.6 °, γ = 101.5 °
   V: 4 O at 1.65–1.80 Å
   Fe: 5 to 6 O at 1.87–2.10 Å
   O: 1 V at 1.65–1.80 Å, 1 to 2 Fe at 1.87–2.10 Å

C) Cmcm, 70.3 Å³ per formula unit, relative energy 0.0 kJ/mol; a = 5.609 Å, b = 8.248 Å, c = 6.079 Å
   V: 4 O at 1.66–1.79 Å
   Fe: 6 O at 1.99–2.02 Å
   O: 1 V at 1.66–1.79 Å, 1 to 2 Fe at 1.99–2.02 Å

---

## Polymorphs of FeVP2O8F2 (±7 meV/atom)

A) P-1, 163.1 Å³ per formula unit, relative energy 0 meV/atom; a = 4.986 Å, b = 5.155 Å, c = 7.203 Å, α = 110.2 °, β = 107.2 °, γ = 93.7 °
   V: 4 O at 1.80–1.83 Å, 2 F at 1.86 Å
   Fe: 4 O at 1.95 Å, 2 F at 2.01 Å
   P: 4 O at 1.50–1.57 Å
   O: 1 P at 1.50–1.57 Å, 0 to 1 V at 1.80–1.83 Å, 0 to 1 Fe at 1.95 Å
   F: 1 V at 1.86 Å, 1 Fe at 2.01 Å

B) P1, 192.7 Å³ per formula unit, relative energy 362 meV/atom; a = 5.247 Å, b = 5.853 Å, c = 7.262 Å, α = 69.1 °, β = 68.9 °, γ = 89.3 °
   V: 4 O at 1.95 Å, 2 F at 1.98 Å
   Fe: 3 O at 1.88–2.11 Å, 2 F at 1.90 Å
   P: 3 O at 1.51–1.54 Å, 1 P at 2.17 Å
   O: 0 to 1 O at 1.20 Å, 0 to 1 P at 1.51–1.54 Å, 0 to 1 Fe at 1.88–2.11 Å, 0 to 1 V at 1.95 Å
   F: 1 Fe at 1.90 Å, 1 V at 1.98 Å